Relaxed crystal structures (computed, ±0.05 eV/atom)

### C3N4
Space group P1 (No. 1), 7 atoms in the conventional cell
Cell: a = 3.730 Å, b = 5.727 Å, c = 5.735 Å, α = 63.58 °, β = 71.11 °, γ = 71.57 °
C ×1 at 0.7109 0.2088 0.1352; neighbours 1 N at 1.16 Å, 1 C at 1.41 Å
C ×1 at 0.5719 0.2348 0.3843; neighbours 1 N at 1.33 Å, 2 C at 1.41 Å
C ×1 at 0.4327 0.4836 0.4106; neighbours 1 N at 1.16 Å, 1 C at 1.41 Å
N ×1 at 0.5702 0.8296 0.7894; neighbours 1 N at 1.11 Å
N ×1 at 0.8212 0.2015 0.9243; neighbours 1 C at 1.16 Å
N ×1 at 0.5709 0.0143 0.6049; neighbours 1 N at 1.11 Å, 1 C at 1.33 Å
N ×1 at 0.3221 0.6941 0.4178; neighbours 1 C at 1.16 Å
Volume 101.7 Å³ per formula unit, formation energy 0.745 eV/atom

### C4N3
Space group Pbca (No. 61), 112 atoms in the conventional cell
Cell: a = 9.733 Å, b = 11.954 Å, c = 14.029 Å
C ×8 at 0.0919 0.5792 0.1860; neighbours 1 N at 1.33 Å, 2 C at 1.40–1.44 Å
C ×8 at 0.1979 0.5661 0.0437; neighbours 1 N at 1.33 Å, 2 C at 1.40–1.44 Å
C ×8 at 0.2235 0.9957 0.4577; neighbours 1 N at 1.16 Å, 1 C at 1.44 Å
C ×8 at 0.1316 0.7443 0.2882; neighbours 1 N at 1.16 Å, 1 C at 1.44 Å
C ×8 at 0.3663 0.7908 0.4949; neighbours 1 N at 1.16 Å, 1 C at 1.44 Å
C ×8 at 0.1586 0.6815 0.2029; neighbours 1 N at 1.33 Å, 2 C at 1.40–1.44 Å
C ×8 at 0.4997 0.5333 0.2441; neighbours 1 N at 1.16 Å, 1 C at 1.44 Å
C ×8 at 0.2674 0.6667 0.0618; neighbours 1 N at 1.33 Å, 2 C at 1.40–1.44 Å
N ×8 at 0.4465 0.7593 0.4403; neighbours 1 C at 1.16 Å
N ×8 at 0.1103 0.5220 0.1058; neighbours 2 C at 1.33 Å
N ×8 at 0.4261 0.4999 0.1860; neighbours 1 C at 1.16 Å
N ×8 at 0.2472 0.7249 0.1412; neighbours 2 C at 1.33 Å
N ×8 at 0.1078 0.7934 0.3572; neighbours 1 C at 1.16 Å
N ×8 at 0.2515 0.5446 0.3888; neighbours 1 C at 1.16 Å
Volume 102.0 Å³ per formula unit, formation energy 0.553 eV/atom

### C3N
Space group Cm (No. 8), 16 atoms in the conventional cell
Cell: a = 5.931 Å, b = 4.389 Å, c = 6.339 Å, β = 105.60 °
C ×2 at 0.9245 0.0000 0.1089; neighbours 1 N at 1.17 Å
C ×2 at 0.9384 0.0000 0.7050; neighbours 2 N at 1.41–1.44 Å, 2 C at 1.60 Å
C ×4 at 0.2677 0.2445 0.5680; neighbours 1 N at 1.48 Å, 3 C at 1.49–1.60 Å
C ×2 at 0.3860 0.0000 0.4734; neighbours 3 C at 1.33–1.49 Å
C ×2 at 0.6083 0.0000 0.4691; neighbours 3 C at 1.33–1.49 Å
N ×2 at 0.9343 0.0000 0.9268; neighbours 2 C at 1.17–1.41 Å
N ×2 at 0.1722 0.0000 0.6809; neighbours 3 C at 1.44–1.48 Å
Volume 39.7 Å³ per formula unit, formation energy 0.803 eV/atom


Relaxed crystal structures (±0.05 eV per atom)

### C3N
Space group P1 (No. 1), 32 atoms in the conventional cell
Cell: a = 4.530 Å, b = 7.208 Å, c = 7.773 Å, α = 85.41 °, β = 84.20 °, γ = 83.42 °
C ×1 at 0.4858 0.6174 0.6742; neighbours 3 C at 1.39–1.47 Å
C ×1 at 0.6795 0.3674 0.5124; neighbours 2 C at 1.38–1.49 Å, 1 N at 1.40 Å
C ×1 at 0.4603 0.4270 0.6386; neighbours 3 C at 1.38–1.52 Å
C ×1 at 0.3612 0.4852 0.2726; neighbours 2 C at 1.45–1.58 Å, 1 N at 1.50 Å
C ×1 at 0.1542 0.0115 0.4161; neighbours 2 N at 1.28–1.36 Å, 1 C at 1.61 Å
C ×1 at 0.4270 0.5308 0.0705; neighbours 2 N at 1.28–1.41 Å, 1 C at 1.58 Å
C ×1 at 0.6225 0.9456 0.5765; neighbours 2 N at 1.46–1.54 Å, 2 C at 1.54–1.64 Å
C ×1 at 0.9252 0.5392 0.0602; neighbours 2 N at 1.38–1.44 Å, 2 C at 1.54 Å
C ×1 at 0.9184 0.8831 0.9928; neighbours 2 N at 1.44–1.53 Å, 2 C at 1.47 Å
C ×1 at 0.0628 0.1950 0.9774; neighbours 2 C at 1.39–1.48 Å, 1 N at 1.39 Å
C ×1 at 0.9863 0.0220 0.7245; neighbours 1 N at 1.42 Å, 3 C at 1.50–1.57 Å
C ×1 at 0.9588 0.0244 0.2536; neighbours 1 N at 1.45 Å, 3 C at 1.58–1.61 Å
C ×1 at 0.6728 0.7312 0.5719; neighbours 2 C at 1.39–1.54 Å, 1 N at 1.46 Å
C ×1 at 0.9955 0.3947 0.5292; neighbours 3 C at 1.35–1.49 Å
C ×1 at 0.1608 0.3467 0.6642; neighbours 3 C at 1.35–1.52 Å
C ×1 at 0.1077 0.5316 0.3967; neighbours 1 N at 1.44 Å, 2 C at 1.45 Å
C ×1 at 0.8731 0.8172 0.2794; neighbours 2 C at 1.32–1.58 Å, 1 N at 1.40 Å
C ×1 at 0.0815 0.2010 0.7980; neighbours 3 C at 1.39–1.57 Å
C ×1 at 0.2564 0.6830 0.8097; neighbours 2 C at 1.32–1.47 Å, 1 N at 1.45 Å
C ×1 at 0.8020 0.2351 0.2437; neighbours 2 C at 1.36–1.60 Å, 1 N at 1.40 Å
C ×1 at 0.6639 0.9906 0.7755; neighbours 1 N at 1.27 Å, 2 C at 1.51–1.64 Å
C ×1 at 0.8990 0.7331 0.1326; neighbours 3 C at 1.32–1.54 Å
C ×1 at 0.9563 0.3279 0.1120; neighbours 3 C at 1.36–1.54 Å
C ×1 at 0.1013 0.8485 0.8266; neighbours 3 C at 1.32–1.50 Å
N ×1 at 0.0554 0.0219 0.0705; neighbours 3 C at 1.39–1.45 Å
N ×1 at 0.6071 0.9322 0.9325; neighbours 2 C at 1.27–1.53 Å
N ×1 at 0.8957 0.6925 0.4263; neighbours 3 C at 1.40–1.46 Å
N ×1 at 0.5919 0.3443 0.3490; neighbours 3 C at 1.40–1.50 Å
N ×1 at 0.4312 0.0047 0.4370; neighbours 2 C at 1.28–1.46 Å
N ×1 at 0.6705 0.5474 0.9740; neighbours 2 C at 1.28–1.38 Å
N ×1 at 0.9311 0.0203 0.5475; neighbours 3 C at 1.36–1.54 Å
N ×1 at 0.2049 0.5473 0.9544; neighbours 3 C at 1.41–1.45 Å
Volume 31.3 Å³ per formula unit, formation energy 3.26 eV per formula unit

---

### CN2
Space group P-3m1 (No. 164), 6 atoms in the conventional cell
Cell: a = 2.344 Å, c = 9.572 Å
C ×2 at 0.0000 0.0000 0.4181; neighbours 3 N at 1.45 Å, 1 C at 1.57 Å
N ×2 at 0.6667 0.3333 0.9641; neighbours 3 N at 1.52 Å
N ×2 at 0.6667 0.3333 0.3648; neighbours 3 C at 1.45 Å
Volume 22.8 Å³ per formula unit, formation energy 2.73 eV per formula unit